Crystal structures of MgSc2V2O8 (computed, ±2 kcal/mol)

1) C2, 162.9 Å³ per formula unit, relative energy 0.0 kcal/mol; a = 6.097 Å, b = 14.077 Å, c = 4.849 Å, β = 128.5 °
   Mg: 4 O at 1.97 Å
   Sc: 6 O at 2.03–2.25 Å
   V: 6 O at 1.83–2.16 Å
   O: 1 to 2 V at 1.83–2.16 Å, 1 to 2 Sc at 2.03–2.25 Å, 0 to 1 Mg at 1.97 Å

2) P1, 149.8 Å³ per formula unit, relative energy 33.8 kcal/mol; a = 5.545 Å, b = 5.714 Å, c = 5.996 Å, α = 115.6 °, β = 101.8 °, γ = 108.1 °
   Mg: 5 O at 1.92–2.14 Å
   Sc: 7 O at 2.07–2.34 Å
   V: 4 O at 1.72–1.92 Å
   O: 1 V at 1.72–1.92 Å, 0 to 1 Mg at 1.92–2.14 Å, 1 to 2 Sc at 2.07–2.34 Å

* * *

Crystal structures of MgScAu2 (±0.6 kcal/mol)

1) Amm2, 75.8 Å³ per formula unit, energy above the lowest 8.7 kcal/mol; a = 4.450 Å, b = 3.300 Å, c = 10.319 Å
   Mg (0.000, 0.500, 0.647): 7 Au at 2.76–2.91 Å, 2 Mg at 3.30 Å, 6 Sc at 3.50–3.75 Å
   Sc (0.500, 0.000, 0.854): 7 Au at 2.78–2.89 Å, 2 Sc at 3.30 Å, 6 Mg at 3.50–3.75 Å
   Au (0.500, 0.000, 0.585): 3 Sc at 2.78–2.89 Å, 4 Au at 2.84–3.30 Å, 4 Mg at 2.84 Å
   Au (0.000, 0.500, 0.914): 3 Mg at 2.76–2.91 Å, 4 Au at 2.84–3.30 Å, 4 Sc at 2.84 Å
2) Fm-3m, 71.8 Å³ per formula unit, energy above the lowest 0.0 kcal/mol; a = 6.598 Å
   Mg (0.500, 0.500, 0.500): 8 Au at 2.86 Å, 6 Sc at 3.30 Å
   Sc (0.500, 0.500, 0.000): 8 Au at 2.86 Å, 6 Mg at 3.30 Å
   Au (0.750, 0.750, 0.250): 4 Sc at 2.86 Å, 4 Mg at 2.86 Å, 6 Au at 3.30 Å

* * *

Crystal structures of MgScIr2 (±7 meV/atom)

a) Cm, 64.0 Å³ per formula unit, energy above the lowest 149 meV/atom
   Mg: 7 Ir at 2.70–2.84 Å, 4 Sc at 2.92–3.23 Å, 2 Mg at 2.97 Å
   Sc: 7 Ir at 2.69–2.84 Å, 4 Mg at 2.92–3.23 Å, 2 Sc at 2.97 Å
   Ir: 4 Sc at 2.69–2.84 Å, 5 Ir at 2.71–3.24 Å, 3 Mg at 2.74–2.77 Å
   Ir: 4 Mg at 2.70–2.84 Å, 5 Ir at 2.71–3.24 Å, 3 Sc at 2.74–2.77 Å

b) Fm-3m, 62.0 Å³ per formula unit, energy above the lowest 0 meV/atom
   Mg: 8 Ir at 2.72 Å, 6 Sc at 3.14 Å
   Sc: 8 Ir at 2.72 Å, 6 Mg at 3.14 Å
   Ir: 4 Mg at 2.72 Å, 4 Sc at 2.72 Å, 6 Ir at 3.14 Å